Lowest-energy products of mixtures of solids, 0 K (calculated)

RhI3 + SnI4: no products of lower energy found
BeO + Eu2O3: no products of lower energy found
AlF3 + ThF4: no products of lower energy found
CoCl2 + SiCl4: no products of lower energy found
NiBr2 + TaBr5: no products of lower energy found
SbI3 + Er = Sb + ErI3   -4.71 ± 0.1 eV

RhI3 + Pr -> Rh + PrI3   -4.83 ± 0.1 eV
CsBr + TiBr4: no products of lower energy found
ZnCl2 + AuCl3: no products of lower energy found
3 Hg2Br2 + 2 Al -> 6 Hg + 2 AlBr3   -4.38 ± 0.3 eV
CeF4 + UF6: no products of lower energy found
MgI2 + TbI3: no products of lower energy found
HfBr4 + TaBr5: no products of lower energy found
FeBr2 + TbBr3: no products of lower energy found